Crystal structures (computed, ±0.07 eV per atom)

### SmTh3
Space group Pm-3m (No. 221), 4 atoms in the conventional cell
Cell: a = 5.042 Å
Sm ×1 at 0.0000 0.0000 0.0000; neighbours 12 Th at 3.57 Å
Th ×3 at 0.0000 0.5000 0.5000; neighbours 14 Th at 3.57–5.04 Å, 4 Sm at 3.57 Å
Volume 128.2 Å³ per formula unit, formation energy 0.05 eV per formula unit

---

### Sm2Tl
Space group P6_3/mmc (No. 194), 6 atoms in the conventional cell
Cell: a = 5.420 Å, c = 6.750 Å
Sm ×2 at 0.0000 0.0000 0.0000; neighbours 8 Sm at 3.37–3.56 Å, 6 Tl at 3.56 Å
Sm ×2 at 0.3333 0.6667 0.7500; neighbours 5 Tl at 3.13–3.37 Å, 12 Sm at 3.56–4.60 Å
Tl ×2 at 0.3333 0.6667 0.2500; neighbours 11 Sm at 3.13–3.56 Å
Volume 85.8 Å³ per formula unit, formation energy -1.40 eV per formula unit